Crystal structures (computed, ±0.05 eV per atom)

SrH4O6
Space group C2/c (No. 15), 44 atoms in the conventional cell
Cell: a = 8.183 Å, b = 5.905 Å, c = 8.184 Å, β = 100.79 °
Sr ×4 at 0.0000 0.8223 0.7500; neighbours 12 O at 2.52–3.22 Å
H ×8 at 0.7968 0.4745 0.5516; neighbours 1 O at 1.04 Å
H ×8 at 0.9038 0.2927 0.8611; neighbours 1 O at 1.06 Å
O ×8 at 0.6717 0.5105 0.5442; neighbours 1 H at 1.04 Å, 1 O at 1.47 Å, 2 Sr at 2.63–2.73 Å
O ×8 at 0.6831 0.6644 0.6870; neighbours 1 H at 1.06 Å, 1 O at 1.47 Å, 2 Sr at 2.62–2.71 Å
O ×8 at 0.0202 0.4635 0.9196; neighbours 1 O at 1.48 Å, 2 Sr at 2.52–3.22 Å
Volume 97.1 Å³ per formula unit, formation energy -11.81 eV per formula unit

SrH4O6
Space group Cc (No. 9), 44 atoms in the conventional cell
Cell: a = 8.057 Å, b = 5.325 Å, c = 9.916 Å, β = 102.47 °
Sr ×4 at 0.5322 0.3485 0.7225; neighbours 11 O at 2.47–3.34 Å
H ×4 at 0.7275 0.8840 0.0295; neighbours 1 O at 0.97 Å
H ×4 at 0.8529 0.0832 0.9058; neighbours 1 O at 1.01 Å
H ×4 at 0.2882 0.0645 0.5287; neighbours 1 O at 0.98 Å
H ×4 at 0.3991 0.7615 0.5163; neighbours 1 O at 0.99 Å
O ×4 at 0.8464 0.9031 0.0249; neighbours 2 H at 0.97 Å, 1 Sr at 2.56 Å
O ×4 at 0.1755 0.0779 0.5504; neighbours 1 H at 0.98 Å, 1 O at 1.50 Å, 3 Sr at 2.57–3.34 Å
O ×4 at 0.3491 0.6960 0.8232; neighbours 1 H at 1.01 Å, 1 O at 1.47 Å, 2 Sr at 2.66–2.69 Å
O ×4 at 0.2190 0.2018 0.6895; neighbours 1 O at 1.50 Å, 2 Sr at 2.47–2.59 Å
O ×4 at 0.4905 0.0559 0.5096; neighbours 1 O at 1.42 Å, 1 Sr at 2.59 Å
O ×4 at 0.4934 0.8652 0.8735; neighbours 2 O at 1.42–1.47 Å, 2 Sr at 3.03–3.18 Å
Volume 103.8 Å³ per formula unit, formation energy -11.24 eV per formula unit